# Relaxed crystal structure (calculated, ±0.7 kcal/mol per atom)

Li9Co5Mn2O16
Space group C2 (No. 5), 64 atoms in the conventional cell
Cell: a = 9.952 Å, b = 11.247 Å, c = 4.862 Å, β = 109.57 °
Li ×4 at 0.7609 0.3747 0.5008; neighbours 6 O at 1.93–2.21 Å
Li ×4 at 0.2470 0.7453 0.9908; neighbours 6 O at 2.01–2.14 Å
Li ×4 at 0.2335 0.6235 0.4847; neighbours 6 O at 1.93–2.19 Å
Li ×4 at 0.2281 0.5051 0.9959; neighbours 6 O at 1.95–2.30 Å
Li ×2 at 0.0000 0.6194 0.0000; neighbours 6 O at 1.98–2.09 Å
Mn ×2 at 0.0000 0.0023 0.5000; neighbours 6 O at 1.89–1.92 Å
Mn ×2 at 0.0000 0.8695 0.0000; neighbours 6 O at 1.83–1.98 Å
Co ×2 at 0.0000 0.5016 0.5000; neighbours 6 O at 1.91–1.94 Å
Co ×2 at 0.0000 0.3759 0.0000; neighbours 6 O at 1.90–1.94 Å
Co ×2 at 0.0000 0.7489 0.5000; neighbours 6 O at 1.87–1.97 Å
Co ×2 at 0.0000 0.2510 0.5000; neighbours 6 O at 1.89–1.94 Å
Co ×2 at 0.0000 0.1259 0.0000; neighbours 6 O at 1.89–1.93 Å
O ×4 at 0.1105 0.8788 0.7467; neighbours 2 Mn at 1.91 Å, 1 Co at 1.97 Å, 3 Li at 2.10–2.21 Å
O ×4 at 0.1083 0.3733 0.7412; neighbours 3 Co at 1.89–1.94 Å, 3 Li at 2.03–2.14 Å
O ×4 at 0.1143 0.7605 0.2488; neighbours 1 Mn at 1.83 Å, 1 Co at 1.93 Å, 4 Li at 2.02–2.11 Å
O ×4 at 0.1078 0.2476 0.2409; neighbours 3 Co at 1.89–1.94 Å, 3 Li at 2.06–2.19 Å
O ×4 at 0.1136 0.6275 0.7243; neighbours 2 Co at 1.87–1.91 Å, 4 Li at 1.93–2.02 Å
O ×4 at 0.1100 0.1236 0.7423; neighbours 1 Mn at 1.89 Å, 2 Co at 1.92–1.94 Å, 3 Li at 2.08–2.19 Å
O ×4 at 0.1148 0.4926 0.2522; neighbours 2 Co at 1.90–1.92 Å, 4 Li at 1.93–1.99 Å
O ×4 at 0.6088 0.5005 0.2460; neighbours 2 Mn at 1.90–1.98 Å, 1 Co at 1.93 Å, 3 Li at 2.14–2.30 Å
Volume 256.4 Å³ per formula unit, formation energy -1396 kcal/mol